# Relaxed crystal structure (calculated, ±0.7 kcal/mol per atom)

MoP4O13
Space group P2_12_12_1 (No. 19), 72 atoms in the conventional cell
Cell: a = 6.997 Å, b = 8.081 Å, c = 16.099 Å
Mo ×4 at 0.7570 0.2600 0.7679
P ×4 at 0.8803 0.9018 0.8426
P ×4 at 0.8874 0.3839 0.3421
P ×4 at 0.9306 0.8913 0.5814
P ×4 at 0.0861 0.8302 0.4150
O ×4 at 0.9451 0.3087 0.8492
O ×4 at 0.9916 0.7894 0.5020
O ×4 at 0.8764 0.4350 0.4275
O ×4 at 0.9156 0.8108 0.1888
O ×4 at 0.0588 0.5694 0.9203
O ×4 at 0.0784 0.8264 0.8137
O ×4 at 0.1445 0.4547 0.5727
O ×4 at 0.0791 0.2923 0.1464
O ×4 at 0.1505 0.5370 0.7260
O ×4 at 0.1766 0.9896 0.4059
O ×4 at 0.1569 0.0214 0.2243
O ×4 at 0.2207 0.6744 0.4012
O ×4 at 0.2460 0.7404 0.1914
Volume 227.6 Å³ per formula unit, formation energy -873 kcal/mol

---

# Relaxed crystal structures

### MoPO4
Space group P-1 (No. 2), 48 atoms in the conventional cell
Cell: a = 5.179 Å, b = 9.619 Å, c = 12.868 Å, α = 91.00 °, β = 101.25 °, γ = 105.36 °
Mo ×2 at 0.1581 0.7610 0.9758
Mo ×2 at 0.9034 0.7373 0.5132
Mo ×1 at 0.5000 0.5000 0.0000
Mo ×2 at 0.9134 0.2492 0.2389
Mo ×1 at 0.5000 0.0000 0.5000
P ×2 at 0.8931 0.4183 0.8478
P ×2 at 0.3916 0.5871 0.6287
P ×2 at 0.3203 0.0747 0.1171
P ×2 at 0.8717 0.9288 0.3451
O ×2 at 0.8739 0.6253 0.0691
O ×2 at 0.8018 0.0848 0.9118
O ×2 at 0.3309 0.1268 0.5752
O ×2 at 0.2605 0.6779 0.5483
O ×2 at 0.3313 0.6250 0.0806
O ×2 at 0.3190 0.6122 0.7352
O ×2 at 0.5576 0.8466 0.9718
O ×2 at 0.0845 0.1416 0.1344
O ×2 at 0.3077 0.4290 0.5923
O ×2 at 0.0290 0.4112 0.1396
O ×2 at 0.7883 0.8669 0.2368
O ×2 at 0.7117 0.6463 0.6393
O ×2 at 0.8214 0.3560 0.7398
O ×2 at 0.0514 0.9016 0.6398
O ×2 at 0.8770 0.1143 0.5826
O ×2 at 0.5365 0.1055 0.2191
Volume 75.6 Å³ per formula unit, formation energy -268 kcal/mol

---

### MoP2O7
Space group P2_1/c (No. 14), 40 atoms in the conventional cell
Cell: a = 7.068 Å, b = 8.131 Å, c = 9.123 Å, β = 114.53 °
Mo ×4 at 0.7690 0.5934 0.8920
P ×4 at 0.0786 0.7712 0.7511
P ×4 at 0.5489 0.2332 0.9613
O ×4 at 0.2654 0.8558 0.8990
O ×4 at 0.5307 0.6092 0.6718
O ×4 at 0.6275 0.3929 0.9235
O ×4 at 0.3820 0.2317 0.5236
O ×4 at 0.8633 0.1227 0.8089
O ×4 at 0.9055 0.7520 0.8111
O ×4 at 0.9819 0.4198 0.8719
Volume 119.3 Å³ per formula unit, formation energy -503 kcal/mol